Crystal structures of SnAs2O9 (calculated, ±1.9 kcal/mol)

A) P2_1/c, 194.9 Å³ per formula unit, energy above the lowest 0.0 kcal/mol; a = 8.235 Å, b = 5.538 Å, c = 18.272 Å, β = 110.7 °
   Sn: 6 O at 1.97–2.29 Å
   As: 4 O at 1.59–1.87 Å
   O: 0 to 2 As at 1.59–1.87 Å, 0 to 1 Sn at 1.97–2.29 Å, 0 to 1 O at 1.21 Å
B) P2_1/c, 163.5 Å³ per formula unit, energy above the lowest 6.4 kcal/mol; a = 8.385 Å, b = 5.340 Å, c = 15.123 Å, β = 105.1 °
   Sn: 6 O at 1.99–2.06 Å
   As: 4 O at 1.65–1.78 Å
   O: 0 to 1 As at 1.65–1.78 Å, 0 to 1 Sn at 1.99–2.06 Å, 0 to 2 O at 1.41–1.49 Å

---

Crystal structures of SnBO3 (±3 kJ/mol)

A) P1, 60.9 Å³ per formula unit, energy above the lowest 100.7 kJ/mol; a = 3.432 Å, b = 4.341 Å, c = 4.349 Å, α = 72.1 °, β = 82.9 °, γ = 82.5 °
   Sn: 6 O at 2.01–2.79 Å
   B: 3 O at 1.36–1.39 Å
   O: 1 B at 1.36–1.39 Å, 2 Sn at 2.01–2.79 Å

B) Cc, 70.4 Å³ per formula unit, energy above the lowest 0.0 kJ/mol; a = 5.117 Å, b = 8.789 Å, c = 12.623 Å, β = 97.3 °
   Sn: 3 to 5 O at 1.96–2.22 Å
   B: 3 O at 1.34–1.40 Å
   O: 1 B at 1.34–1.40 Å, 1 to 2 Sn at 1.96–2.22 Å

---

Crystal structures of SnBi (±7 meV/atom)

a) Cmmm, 56.7 Å³ per formula unit, energy above the lowest 49 meV/atom; a = 3.913 Å, b = 5.379 Å, c = 5.388 Å
   Sn (0.000, 0.500, 0.000): 4 Sn at 3.33 Å, 4 Bi at 3.33 Å
   Bi (0.000, 0.000, 0.500): 4 Bi at 3.33 Å, 4 Sn at 3.33 Å

b) Cmce, 57.9 Å³ per formula unit, energy above the lowest 16 meV/atom; a = 11.337 Å, b = 6.401 Å, c = 6.386 Å
   Sn (0.500, 0.830, 0.829): 5 Sn at 3.08–3.36 Å, 4 Bi at 3.27 Å
   Bi (0.699, 0.500, 0.000): 4 Sn at 3.27 Å, 4 Bi at 3.40 Å

c) I-4m2, 59.8 Å³ per formula unit, energy above the lowest 0 meV/atom; a = 6.086 Å, c = 3.230 Å
   Sn (0.000, 0.500, 0.250): 4 Bi at 3.15 Å, 2 Sn at 3.23 Å
   Bi (0.000, 0.000, 0.000): 4 Sn at 3.15 Å, 2 Bi at 3.23 Å

---

Crystal structures of SnBi3 (±3 kJ/mol)

a) Fm-3m, 117.5 Å³ per formula unit, energy above the lowest 25.9 kJ/mol
   Sn: 8 Bi at 3.37 Å
   Bi: 4 Sn at 3.37 Å, 4 Bi at 3.37 Å
   Bi: 8 Bi at 3.37 Å
b) P1, 125.3 Å³ per formula unit, energy above the lowest 0.0 kJ/mol
   Sn: 6 Bi at 3.13–3.37 Å
   Bi: 3 Sn at 3.14–3.18 Å, 3 Bi at 3.22–3.36 Å
   Bi: 4 Bi at 3.21–3.28 Å, 2 Sn at 3.21–3.37 Å
   Bi: 1 Sn at 3.13 Å, 5 Bi at 3.21–3.36 Å

---

Crystal structures of SnCCl3

a) Pm-3m, 133.0 Å³ per formula unit, relative energy 425.0 kJ/mol; a = 5.105 Å
   Sn (0.500, 0.500, 0.500): 6 Cl at 2.55 Å
   C (0.000, 0.000, 0.000): no near neighbours
   Cl (0.500, 0.500, 0.000): 2 Sn at 2.55 Å

b) P1, 130.4 Å³ per formula unit, relative energy 68.0 kJ/mol; a = 3.713 Å, b = 5.749 Å, c = 6.751 Å, α = 112.1 °, β = 99.1 °, γ = 94.6 °
   Sn (0.221, 0.066, 0.729): 1 C at 2.18 Å, 3 Cl at 2.55–3.31 Å
   C (0.316, 0.163, 0.080): 2 Cl at 1.71 Å, 1 Sn at 2.18 Å
   Cl (0.482, 0.938, 0.165): 1 C at 1.72 Å, 1 Sn at 3.31 Å
   Cl (0.246, 0.430, 0.285): 1 C at 1.71 Å
   Cl (0.798, 0.403, 0.772): 2 Sn at 2.55–2.67 Å

c) Amm2, 122.6 Å³ per formula unit, relative energy 0.0 kJ/mol; a = 3.718 Å, b = 9.586 Å, c = 6.879 Å
   Sn (0.500, 0.500, 0.480): 2 C at 2.12 Å, 4 Cl at 2.32–3.28 Å
   C (0.000, 0.000, 0.128): 1 Cl at 1.69 Å, 2 Sn at 2.12 Å
   Cl (0.000, 0.500, 0.874): 1 C at 1.69 Å, 2 Sn at 3.28 Å
   Cl (0.500, 0.683, 0.259): 1 Sn at 2.32 Å

---

Crystal structures of SnCN2

a) R-3m, 64.5 Å³ per formula unit, relative energy 0.1 kJ/mol
   Sn: 6 N at 2.56 Å
   C: 2 N at 1.24 Å
   N: 1 C at 1.24 Å, 3 Sn at 2.56 Å

b) P6_3/mmc, 64.5 Å³ per formula unit, relative energy 0.0 kJ/mol
   Sn: 6 N at 2.56 Å
   C: 2 N at 1.23 Å
   N: 1 C at 1.23 Å, 3 Sn at 2.56 Å